## Isostructural QCoGa5, Q = Sm, Tb, Dy, Ho and Tm, P4/mmm (No. 123) (computed, ±1.2 kcal/mol per atom)

- SmCoGa5: a 4.210 Å, c 6.816 Å, volume per formula unit 120.8 Å³, Q–Ga distance 2.98 Å, formation energy from the elements -86 kcal/mol
- TbCoGa5: a 4.182 Å, c 6.768 Å, volume per formula unit 118.4 Å³, Q–Ga distance 2.96 Å, formation energy from the elements -87 kcal/mol
- DyCoGa5: a 4.175 Å, c 6.750 Å, volume per formula unit 117.7 Å³, Q–Ga distance 2.95 Å, formation energy from the elements -87 kcal/mol
- HoCoGa5: a 4.170 Å, c 6.734 Å, volume per formula unit 117.1 Å³, Q–Ga distance 2.94 Å, formation energy from the elements -87 kcal/mol
- TmCoGa5: a 4.157 Å, c 6.704 Å, volume per formula unit 115.9 Å³, Q–Ga distance 2.93 Å, formation energy from the elements -85 kcal/mol

---

## Isostructural DyASi, A = Co, Rh and Ir, Pnma (No. 62) (±0.05 eV/atom)

compound,a (Å),b (Å),c (Å),volume per formula unit (Å³),A–Si distance (Å),energy of formation (eV/atom)
DyCoSi,6.847,4.143,6.997,49.6,2.37,-0.745
DyRhSi,6.867,4.204,7.312,52.8,2.45,-1.063
DyIrSi,6.820,4.182,7.379,52.6,2.45,-1.079

---

## Isostructural QCoSn, Q = Tb, Dy, Ho, Er, Tm and Lu, Pnma (No. 62)

| compound | a (Å) | b (Å) | c (Å) | Q–Co distance (Å) | formation energy (eV/atom) |
| --- | --- | --- | --- | --- | --- |
| TbCoSn | 7.282 | 4.528 | 7.337 | 2.94 | −0.609 |
| DyCoSn | 7.230 | 4.513 | 7.337 | 2.93 | −0.615 |
| HoCoSn | 7.195 | 4.501 | 7.330 | 2.91 | −0.618 |
| ErCoSn | 7.147 | 4.487 | 7.339 | 2.89 | −0.618 |
| TmCoSn | 7.106 | 4.477 | 7.343 | 2.89 | −0.609 |
| LuCoSn | 7.004 | 4.448 | 7.380 | 2.89 | −0.605 |